## Crystal structures (calculated, ±0.05 eV/atom)

### KNaNb2O6
Space group Pm (No. 6), 10 atoms in the conventional cell
Cell: a = 4.021 Å, b = 3.918 Å, c = 7.990 Å, β = 90.54 °
K ×1 at 0.4840 0.0000 0.7572; neighbours 12 O at 2.70–3.03 Å
Na ×1 at 0.5296 0.0000 0.2467; neighbours 11 O at 2.47–3.04 Å
Nb ×1 at 0.0029 0.5000 0.0036; neighbours 6 O at 1.85–2.18 Å
Nb ×1 at 0.9988 0.5000 0.4978; neighbours 6 O at 1.85–2.18 Å
O ×1 at 0.9515 0.0000 0.5174; neighbours 2 Nb at 1.97 Å, 2 K at 2.70–2.86 Å, 1 Na at 2.74 Å
O ×1 at 0.9560 0.0000 0.0253; neighbours 2 Nb at 1.98 Å, 2 Na at 2.47–2.89 Å, 2 K at 2.85–3.03 Å
O ×1 at 0.9674 0.5000 0.7699; neighbours 2 Nb at 1.87–2.18 Å, 4 K at 2.76–2.86 Å
O ×1 at 0.9517 0.5000 0.2666; neighbours 2 Nb at 1.85–2.11 Å, 4 Na at 2.60–3.04 Å
O ×1 at 0.4581 0.5000 0.5115; neighbours 2 Nb at 1.85–2.18 Å, 2 K at 2.77 Å, 2 Na at 2.90 Å
O ×1 at 0.4623 0.5000 0.0228; neighbours 2 Nb at 1.85–2.18 Å, 2 Na at 2.66 Å, 2 K at 2.89 Å
Volume 125.9 Å³ per formula unit, formation energy -2.731 eV/atom

---

### SrP2
Space group P2_1/c (No. 14), 18 atoms in the conventional cell
Cell: a = 6.099 Å, b = 11.786 Å, c = 7.408 Å, β = 126.63 °
Sr ×4 at 0.7908 0.1676 0.6892; neighbours 10 P at 3.11–3.74 Å, 6 Sr at 4.00–4.72 Å
Sr ×2 at 0.5000 0.5000 0.5000; neighbours 6 P at 3.01–3.05 Å, 8 Sr at 4.00–4.72 Å
P ×4 at 0.0667 0.4006 0.7124; neighbours 2 P at 2.20–2.24 Å, 5 Sr at 3.05–3.74 Å
P ×4 at 0.2024 0.1297 0.5636; neighbours 2 P at 2.21–2.24 Å, 4 Sr at 3.01–3.38 Å
P ×4 at 0.3429 0.3061 0.6693; neighbours 2 P at 2.20 Å, 4 Sr at 3.02–3.14 Å
Volume 71.2 Å³ per formula unit, formation energy -0.910 eV/atom

---

### KInH8C4O12
Space group I4_1/a (No. 88), 104 atoms in the conventional cell, origin choice 2
Cell: a = 11.012 Å, c = 8.805 Å
K ×4 at 0.0000 0.2500 0.1250; neighbours 8 O at 2.74–2.82 Å
In ×4 at 0.0000 0.2500 0.6250; neighbours 8 O at 2.20–2.35 Å
H ×16 at 0.8321 0.0013 0.9914; neighbours 1 O at 0.97 Å
H ×16 at 0.7393 0.8408 0.8881; neighbours 1 O at 0.97 Å
C ×16 at 0.0028 0.4770 0.4182; neighbours 2 O at 1.24–1.26 Å, 1 C at 1.53 Å
O ×16 at 0.0083 0.3654 0.4008; neighbours 1 C at 1.24 Å, 1 In at 2.35 Å, 1 K at 2.74 Å
O ×16 at 0.0018 0.5564 0.3147; neighbours 1 C at 1.26 Å, 1 In at 2.20 Å
O ×16 at 0.8528 0.0423 0.0860; neighbours 2 H at 0.97 Å, 1 K at 2.82 Å
Volume 266.9 Å³ per formula unit, formation energy -1.341 eV/atom

---

### Na10Ta4Si11Ge4SO48
Space group P1 (No. 1), 234 atoms in the conventional cell
Cell: a = 8.701 Å, b = 15.078 Å, c = 21.730 Å, α = 89.74 °, β = 89.77 °, γ = 89.90 °
Na: neighbours 6 to 8 O at 2.28–3.02 Å
Ta: neighbours 6 O at 1.88–2.07 Å
Si: neighbours 4 O at 1.59–1.66 Å
Ge: neighbours 5 to 6 O at 1.77–1.97 Å
S: neighbours 4 O at 1.46–1.48 Å
O: neighbours 0 to 1 S at 1.46–1.48 Å, 0 to 1 Ge at 1.77–1.97 Å, 0 to 1 Si at 1.59–1.66 Å, 0 to 3 Na at 2.28–3.02 Å, 0 to 1 Ta at 1.88–2.07 Å
Volume 950.3 Å³ per formula unit, formation energy -2.698 eV/atom

---

### K12MgPb4O10
Space group P1 (No. 1), 27 atoms in the conventional cell
Cell: a = 6.123 Å, b = 8.214 Å, c = 12.191 Å, α = 84.15 °, β = 82.31 °, γ = 85.28 °
K ×1 at 0.4089 0.6120 0.3611; neighbours 5 O at 2.56–3.47 Å
K ×1 at 0.5279 0.4585 0.6161; neighbours 5 O at 2.64–3.19 Å
K ×1 at 0.9154 0.4478 0.3672; neighbours 4 O at 2.64–2.80 Å
K ×1 at 0.9948 0.6063 0.6316; neighbours 3 O at 2.61–2.78 Å
K ×1 at 0.3225 0.9291 0.1126; neighbours 4 O at 2.58–3.04 Å
K ×1 at 0.7425 0.9545 0.8683; neighbours 4 O at 2.53–3.31 Å
K ×1 at 0.3334 0.4741 0.0826; neighbours 5 O at 2.62–3.16 Å
K ×1 at 0.8566 0.5274 0.9043; neighbours 4 O at 2.60–3.25 Å
K ×1 at 0.7749 0.6969 0.1360; neighbours 4 O at 2.52–3.00 Å
K ×1 at 0.1097 0.1863 0.9057; neighbours 5 O at 2.56–3.31 Å
K ×1 at 0.3721 0.1633 0.3636; neighbours 3 O at 2.61–2.73 Å
K ×1 at 0.5903 0.9499 0.6048; neighbours 2 O at 2.63–2.72 Å
Mg ×1 at 0.5446 0.2955 0.8362; neighbours 4 O at 1.96–2.04 Å
Pb ×1 at 0.9006 0.8815 0.3562; neighbours 3 O at 2.12–2.30 Å
Pb ×1 at 0.1019 0.1847 0.6438; neighbours 3 O at 2.15–2.24 Å
Pb ×1 at 0.7782 0.1882 0.1397; neighbours 3 O at 2.13–2.23 Å
Pb ×1 at 0.3363 0.7295 0.8435; neighbours 2 O at 2.20 Å
O ×1 at 0.6408 0.9688 0.2396; neighbours 2 Pb at 2.23–2.30 Å, 4 K at 2.63–3.47 Å
O ×1 at 0.3991 0.1718 0.7336; neighbours 1 Mg at 2.02 Å, 1 Pb at 2.24 Å, 4 K at 2.56–3.16 Å
O ×1 at 0.5974 0.2004 0.9922; neighbours 1 Mg at 2.04 Å, 1 Pb at 2.22 Å, 6 K at 2.67–3.31 Å
O ×1 at 0.5353 0.7272 0.9814; neighbours 1 Pb at 2.20 Å, 5 K at 2.52–2.62 Å
O ×1 at 0.7201 0.7073 0.4697; neighbours 1 Pb at 2.15 Å, 5 K at 2.67–2.80 Å
O ×1 at 0.2019 0.3750 0.5172; neighbours 1 Pb at 2.15 Å, 5 K at 2.61–2.83 Å
O ×1 at 0.6051 0.3743 0.2336; neighbours 1 Pb at 2.13 Å, 5 K at 2.61–3.00 Å
O ×1 at 0.3026 0.4616 0.8671; neighbours 1 Mg at 1.96 Å, 1 Pb at 2.21 Å, 4 K at 2.61–3.19 Å
O ×1 at 0.0826 0.7101 0.2540; neighbours 1 Pb at 2.12 Å, 5 K at 2.53–3.16 Å
O ×1 at 0.8463 0.3264 0.7507; neighbours 1 Mg at 2.02 Å, 1 Pb at 2.23 Å, 5 K at 2.63–3.31 Å
Volume 603.0 Å³ per formula unit, formation energy -1.331 eV/atom

---

### LiFe2B2O6
Space group P1 (No. 1), 44 atoms in the conventional cell
Cell: a = 5.198 Å, b = 8.945 Å, c = 10.962 Å, α = 66.71 °, β = 77.05 °, γ = 89.93 °
Li ×1 at 0.8400 0.1629 0.6513; neighbours 4 O at 1.87–2.08 Å
Li ×1 at 0.4002 0.0538 0.9063; neighbours 4 O at 1.98–2.10 Å
Li ×1 at 0.0640 0.4295 0.1672; neighbours 4 O at 1.87–2.08 Å
Li ×1 at 0.3550 0.6847 0.6150; neighbours 5 O at 1.88–2.42 Å
Fe ×1 at 0.5956 0.2720 0.1336; neighbours 5 O at 1.92–2.11 Å
Fe ×1 at 0.9051 0.2367 0.8796; neighbours 5 O at 1.89–2.08 Å
Fe ×1 at 0.1535 0.1374 0.3817; neighbours 5 O at 1.89–2.08 Å
Fe ×1 at 0.3559 0.3407 0.6226; neighbours 5 O at 1.94–2.16 Å
Fe ×1 at 0.6475 0.6489 0.3708; neighbours 5 O at 1.86–2.15 Å
Fe ×1 at 0.8523 0.8340 0.6334; neighbours 5 O at 1.91–2.17 Å
Fe ×1 at 0.0959 0.7865 0.1362; neighbours 5 O at 1.93–2.21 Å
Fe ×1 at 0.3946 0.7203 0.8821; neighbours 5 O at 1.86–2.09 Å
B ×1 at 0.3527 0.0094 0.6356; neighbours 3 O at 1.35–1.40 Å
B ×1 at 0.1123 0.1148 0.1217; neighbours 3 O at 1.35–1.40 Å
B ×1 at 0.8554 0.5130 0.6278; neighbours 3 O at 1.35–1.40 Å
B ×1 at 0.5989 0.6031 0.1288; neighbours 3 O at 1.35–1.41 Å
B ×1 at 0.1460 0.4791 0.3765; neighbours 3 O at 1.36–1.38 Å
B ×1 at 0.4011 0.3947 0.8727; neighbours 3 O at 1.35–1.40 Å
B ×1 at 0.6422 0.9710 0.3863; neighbours 3 O at 1.36–1.38 Å
B ×1 at 0.8952 0.8997 0.8778; neighbours 3 O at 1.37–1.39 Å
O ×1 at 0.8808 0.1444 0.0780; neighbours 1 B at 1.38 Å, 2 Fe at 1.97–2.00 Å
O ×1 at 0.5241 0.1149 0.3426; neighbours 1 B at 1.38 Å, 2 Fe at 1.91–2.11 Å
O ×1 at 0.7892 0.0449 0.8622; neighbours 1 B at 1.37 Å, 1 Fe at 1.91 Å, 2 Li at 1.98–2.08 Å
O ×1 at 0.4897 0.1317 0.6443; neighbours 1 B at 1.35 Å, 1 Li at 1.87 Å, 1 Fe at 1.94 Å
O ×1 at 0.1168 0.0346 0.5924; neighbours 1 B at 1.40 Å, 1 Li at 1.99 Å, 2 Fe at 2.08–2.10 Å
O ×1 at 0.1942 0.2201 0.1745; neighbours 1 B at 1.40 Å, 1 Li at 1.97 Å, 2 Fe at 2.05 Å
O ×1 at 0.7307 0.4723 0.1319; neighbours 1 B at 1.35 Å, 1 Li at 1.87 Å, 1 Fe at 1.92 Å
O ×1 at 0.9471 0.3573 0.6698; neighbours 1 B at 1.40 Å, 1 Li at 1.92 Å, 2 Fe at 2.08 Å
O ×1 at 0.2870 0.2791 0.8394; neighbours 1 B at 1.40 Å, 2 Fe at 1.94–2.16 Å, 1 Li at 1.99 Å
O ×1 at 0.3756 0.4772 0.4191; neighbours 1 B at 1.37 Å, 2 Fe at 1.91–2.05 Å
O ×1 at 0.0461 0.3441 0.3679; neighbours 1 B at 1.36 Å, 1 Fe at 1.89 Å, 1 Li at 2.00 Å
O ×1 at 0.6246 0.3574 0.9211; neighbours 1 B at 1.37 Å, 2 Fe at 1.89–2.11 Å
O ×1 at 0.3568 0.6249 0.0883; neighbours 1 B at 1.41 Å, 2 Fe at 2.04–2.12 Å, 1 Li at 2.08 Å
O ×1 at 0.6191 0.5312 0.5870; neighbours 1 B at 1.39 Å, 1 Li at 2.00 Å, 2 Fe at 2.04–2.15 Å
O ×1 at 0.6957 0.7170 0.1683; neighbours 1 B at 1.39 Å, 2 Fe at 2.01–2.08 Å
O ×1 at 0.0196 0.6202 0.3403; neighbours 1 B at 1.38 Å, 2 Fe at 1.92–2.08 Å
O ×1 at 0.2911 0.5350 0.8599; neighbours 1 B at 1.35 Å, 1 Fe at 1.86 Å, 1 Li at 2.42 Å
O ×1 at 0.7658 0.7888 0.8483; neighbours 1 B at 1.38 Å, 2 Fe at 1.93–2.17 Å
O ×1 at 0.8783 0.9720 0.4237; neighbours 1 B at 1.38 Å, 2 Fe at 1.90–2.11 Å
O ×1 at 0.5199 0.8290 0.4009; neighbours 1 B at 1.36 Å, 1 Fe at 1.86 Å, 1 Li at 2.15 Å
O ×1 at 0.9945 0.6380 0.6305; neighbours 1 B at 1.35 Å, 1 Li at 1.88 Å, 1 Fe at 1.91 Å
O ×1 at 0.2580 0.9961 0.1052; neighbours 1 B at 1.35 Å, 1 Fe at 1.93 Å, 1 Li at 1.99 Å
O ×1 at 0.4423 0.8548 0.6722; neighbours 1 B at 1.39 Å, 1 Li at 1.95 Å, 2 Fe at 2.09 Å
O ×1 at 0.1359 0.8707 0.9139; neighbours 1 B at 1.39 Å, 2 Fe at 1.97–2.21 Å, 1 Li at 2.10 Å
Volume 113.5 Å³ per formula unit, formation energy -2.183 eV/atom